## Reactions of solids, 0 K (calculated)

Cs2O + ZnTe → Cs2Te + ZnO   -60 ± 3 kcal/mol
3 CaS + 2 ScBr3 → 3 CaBr2 + Sc2S3   -56 ± 7 kcal/mol
3 CdTe + Ga2O3 → 3 CdO + Ga2Te3   105 ± 8 kcal/mol
Li2S + SrCl2 → 2 LiCl + SrS   -4 ± 3 kcal/mol
4 GaF3 + 3 ZrI4 → 4 GaI3 + 3 ZrF4   -148 ± 5 kcal/mol
3 CaTe + 2 YI3 → 3 CaI2 + Y2Te3   -15 ± 10 kcal/mol
LiCl + NaI → LiI + NaCl   4 ± 0.7 kcal/mol
K2S + CdBr2 → 2 KBr + CdS   -62 ± 3 kcal/mol
Cs2Se + CaI2 → 2 CsI + CaSe   -55 ± 4 kcal/mol
4 CsI + ZrSe2 → 2 Cs2Se + ZrI4   140 ± 8 kcal/mol

---

Cd3N2 + La2S3 -> 3 CdS + 2 LaN   -0.36 ± 0.3 eV
2 LiF + Ag2Te -> Li2Te + 2 AgF   5.36 ± 0.2 eV
BeTe + ZnCl2 -> BeCl2 + ZnTe   -0.93 ± 0.15 eV
2 K3N + Gd2O3 -> 3 K2O + 2 GdN   -2.67 ± 0.4 eV
SrBr2 + CdO -> SrO + CdBr2   0.71 ± 0.08 eV
3 CdTe + 2 YI3 -> 3 CdI2 + Y2Te3   1.47 ± 0.4 eV
2 Cs2Te + ZrBr4 -> 4 CsBr + ZrTe2   -5.09 ± 0.3 eV
AlCl3 + GaF3 -> AlF3 + GaCl3   -1.98 ± 0.06 eV
CaS + CdCl2 -> CaCl2 + CdS   -0.89 ± 0.11 eV
MgTe + ZnS -> MgS + ZnTe   -0.46 ± 0.12 eV

---

2 KI + Rb2Te ⟶ K2Te + 2 RbI   -0.14 ± 0.2 eV
La2S3 + 2 NdI3 ⟶ 2 LaI3 + Nd2S3   -1.30 ± 0.3 eV
K3N + AlBr3 ⟶ 3 KBr + AlN   -12.06 ± 0.3 eV
LaN + NdI3 ⟶ LaI3 + NdN   -1.16 ± 0.2 eV

---

3 K2Te + Sc2O3 → 3 K2O + Sc2Te3   290 ± 10 kcal/mol
Ag2O + BeS → Ag2S + BeO   -83 ± 3 kcal/mol
3 Ag2Se + La2S3 → 3 Ag2S + La2Se3   30 ± 10 kcal/mol
6 NaBr + Ga2O3 → 3 Na2O + 2 GaBr3   297 ± 7 kcal/mol
3 CdF2 + 2 LuN → Cd3N2 + 2 LuF3   -59 ± 10 kcal/mol
3 BeBr2 + Sc2Se3 → 3 BeSe + 2 ScBr3   -4 ± 10 kcal/mol
2 CsI + BaBr2 → 2 CsBr + BaI2   8 ± 1.2 kcal/mol
BaTe + ZnCl2 → BaCl2 + ZnTe   -37 ± 3 kcal/mol
3 K2O + 2 LaBr3 → 6 KBr + La2O3   -309 ± 7 kcal/mol
3 Ag2Se + Ca3N2 → 2 Ag3N + 3 CaSe   -41 ± 11 kcal/mol